# Relaxed crystal structure (calculated, ±0.7 kcal/mol per atom)

SrCaZnSi2O7
Space group P2_1 (No. 4), 24 atoms in the conventional cell
Cell: a = 5.058 Å, b = 7.906 Å, c = 7.874 Å, β = 90.83 °
Sr ×2 at 0.9899 0.1657 0.4125; neighbours 8 O at 2.53–2.75 Å
Ca ×2 at 0.0021 0.8249 0.0849; neighbours 8 O at 2.39–2.84 Å
Zn ×2 at 0.4967 0.4978 0.2484; neighbours 4 O at 1.93 Å
Si ×2 at 0.5657 0.6405 0.8988; neighbours 4 O at 1.59–1.66 Å
Si ×2 at 0.5547 0.3607 0.6202; neighbours 4 O at 1.59–1.66 Å
O ×2 at 0.2506 0.6457 0.8991; neighbours 1 Si at 1.59 Å, 2 Ca at 2.40–2.84 Å, 1 Sr at 2.73 Å
O ×2 at 0.2395 0.3613 0.6218; neighbours 1 Si at 1.59 Å, 2 Sr at 2.58–2.68 Å, 1 Ca at 2.64 Å
O ×2 at 0.7213 0.5828 0.0708; neighbours 1 Si at 1.62 Å, 1 Zn at 1.93 Å, 2 Ca at 2.39–2.77 Å
O ×2 at 0.6941 0.4209 0.4460; neighbours 1 Si at 1.62 Å, 1 Zn at 1.93 Å, 2 Sr at 2.53–2.74 Å
O ×2 at 0.2904 0.6897 0.3223; neighbours 1 Si at 1.62 Å, 1 Zn at 1.94 Å, 1 Sr at 2.55 Å, 1 Ca at 2.59 Å
O ×2 at 0.2845 0.3122 0.1611; neighbours 1 Si at 1.63 Å, 1 Zn at 1.94 Å, 1 Ca at 2.40 Å, 1 Sr at 2.75 Å
O ×2 at 0.3264 0.9979 0.2387; neighbours 2 Si at 1.66 Å, 1 Ca at 2.44 Å, 1 Sr at 2.57 Å
Volume 157.4 Å³ per formula unit, formation energy −874 kcal/mol